# Lowest-energy products of mixtures of solids, 0 K (computed)

3 NiS + 2 Pm -> 3 Ni + Pm2S3   -863 ± 30 kJ/mol
2 GeO2 + 5 Fe -> Fe3Ge + Fe2GeO4   -48 ± 20 kJ/mol
ZrBr4 + RbBr: no products of lower energy found
SbCl3 + MoCl4: no products of lower energy found
InF3 + CoF3: no products of lower energy found
WCl6 + HCl: no products of lower energy found